# Relaxed crystal structures (computed, ±0.03 eV per atom)

PO2
Space group C2/c (No. 15), 48 atoms in the conventional cell
Cell: a = 9.585 Å, b = 10.109 Å, c = 6.782 Å, β = 97.47 °
P ×8 at 0.6427 0.6151 0.3258
P ×8 at 0.0379 0.3177 0.0461
O ×4 at 0.0000 0.3847 0.2500
O ×8 at 0.1599 0.2103 0.1471
O ×8 at 0.0953 0.2087 0.4907
O ×4 at 0.0000 0.0367 0.2500
O ×8 at 0.2402 0.4710 0.6093
Volume 40.7 Å³ per formula unit, formation energy -6.15 eV per formula unit

P2O5
Space group P1 (No. 1), 28 atoms in the conventional cell
Cell: a = 7.140 Å, b = 7.602 Å, c = 7.809 Å, α = 86.65 °, β = 87.17 °, γ = 88.34 °
P ×1 at 0.9273 0.0152 0.2159
P ×1 at 0.0217 0.2953 0.9529
P ×1 at 0.2496 0.9745 0.0036
P ×1 at 0.8927 0.8717 0.8874
P ×1 at 0.4932 0.7966 0.4144
P ×1 at 0.7289 0.4720 0.4571
P ×1 at 0.3840 0.2923 0.4161
P ×1 at 0.4455 0.5704 0.6939
O ×1 at 0.3704 0.1817 0.5741
O ×1 at 0.2792 0.2976 0.2623
O ×1 at 0.9261 0.4303 0.4451
O ×1 at 0.8275 0.0429 0.7780
O ×1 at 0.1155 0.8721 0.8881
O ×1 at 0.8478 0.9929 0.3884
O ×1 at 0.6712 0.6623 0.3797
O ×1 at 0.8325 0.8981 0.0829
O ×1 at 0.8190 0.7170 0.8196
O ×1 at 0.1416 0.9556 0.1880
O ×1 at 0.3534 0.5278 0.8576
O ×1 at 0.8979 0.2237 0.8040
O ×1 at 0.4723 0.7659 0.6264
O ×1 at 0.5970 0.3481 0.3660
O ×1 at 0.3199 0.5133 0.5207
O ×1 at 0.4408 0.9099 0.0040
O ×1 at 0.2131 0.1713 0.9438
O ×1 at 0.9172 0.2054 0.1282
O ×1 at 0.6347 0.4702 0.6487
O ×1 at 0.3160 0.6617 0.3893
Volume 105.6 Å³ per formula unit, formation energy -12.66 eV per formula unit

P2O9
Space group P1 (No. 1), 44 atoms in the conventional cell
Cell: a = 7.720 Å, b = 8.059 Å, c = 11.514 Å, α = 95.42 °, β = 91.51 °, γ = 109.46 °
P ×1 at 0.2571 0.4277 0.8338
P ×1 at 0.7157 0.0956 0.3669
P ×1 at 0.5641 0.4646 0.1303
P ×1 at 0.4556 0.0114 0.6575
P ×1 at 0.5896 0.9729 0.8836
P ×1 at 0.4493 0.5259 0.3619
P ×1 at 0.3238 0.9806 0.0620
P ×1 at 0.7276 0.5202 0.5451
O ×1 at 0.1343 0.3959 0.9338
O ×1 at 0.8487 0.0995 0.4696
O ×1 at 0.7201 0.3972 0.0962
O ×1 at 0.2759 0.0243 0.6175
O ×1 at 0.1408 0.4197 0.7259
O ×1 at 0.8004 0.1245 0.2544
O ×1 at 0.5783 0.4794 0.2719
O ×1 at 0.4577 0.0228 0.7990
O ×1 at 0.3433 0.6751 0.8659
O ×1 at 0.6540 0.8299 0.3461
O ×1 at 0.3747 0.2985 0.0943
O ×1 at 0.6239 0.2201 0.6480
O ×1 at 0.4221 0.3778 0.8299
O ×1 at 0.5368 0.1061 0.3966
O ×1 at 0.5354 0.6174 0.0870
O ×1 at 0.5419 0.8870 0.6111
O ×1 at 0.0710 0.9903 0.7283
O ×1 at 0.9267 0.4788 0.2037
O ×1 at 0.0804 0.0571 0.3034
O ×1 at 0.8157 0.4869 0.8594
O ×1 at 0.5159 0.0042 0.0051
O ×1 at 0.5507 0.5502 0.4824
O ×1 at 0.1753 0.9693 0.9718
O ×1 at 0.8279 0.4489 0.4607
O ×1 at 0.7849 0.0395 0.8728
O ×1 at 0.2547 0.4293 0.3488
O ×1 at 0.2561 0.8165 0.1213
O ×1 at 0.7927 0.6473 0.6478
O ×1 at 0.5243 0.7492 0.8573
O ×1 at 0.4759 0.7390 0.3452
O ×1 at 0.3755 0.1481 0.1577
O ×1 at 0.5535 0.3253 0.5981
O ×1 at 0.8795 0.6394 0.9000
O ×1 at 0.0785 0.0691 0.4059
O ×1 at 0.0419 0.4335 0.1638
O ×1 at 0.9477 0.0043 0.6782
Volume 167.8 Å³ per formula unit, formation energy -11.37 eV per formula unit